Relaxed crystal structure (calculated, machine-learned potential, ±0.03 eV/atom)

### Tl3BiI6
Space group P2_1/c (No. 14), 40 atoms in the conventional cell
Cell: a = 13.366 Å, b = 8.902 Å, c = 13.318 Å, β = 104.36 °
Tl ×4 at 0.4526 0.8466 0.1867
Tl ×4 at 0.1505 0.8818 0.3688
Tl ×4 at 0.2994 0.1362 0.0189
Bi ×4 at 0.2303 0.0045 0.7010
I ×4 at 0.6030 0.1485 0.1124
I ×4 at 0.0906 0.1726 0.5285
I ×4 at 0.0664 0.5139 0.3217
I ×4 at 0.6890 0.8185 0.7071
I ×4 at 0.3995 0.0088 0.5809
I ×4 at 0.8177 0.1891 0.8863
Volume 383.8 Å³ per formula unit, formation energy -0.556 eV/atom

* * *

Relaxed crystal structures (±0.05 eV per atom)

InBi
Space group P4/nmm (No. 129), 4 atoms in the conventional cell, origin choice 2
Cell: a = 4.984 Å, c = 4.757 Å
In ×2 at 0.7500 0.2500 0.0000; neighbours 4 Bi at 3.10 Å, 4 In at 3.52 Å
Bi ×2 at 0.2500 0.2500 0.6121; neighbours 4 In at 3.10 Å, 4 Bi at 3.68 Å
Volume 59.1 Å³ per formula unit, formation energy -0.03 eV per formula unit

In3Bi
Space group Pm-3m (No. 221), 4 atoms in the conventional cell
Cell: a = 4.798 Å
In ×3 at 0.0000 0.5000 0.5000; neighbours 8 In at 3.39 Å, 4 Bi at 3.39 Å
Bi ×1 at 0.0000 0.0000 0.0000; neighbours 12 In at 3.39 Å
Volume 110.4 Å³ per formula unit, formation energy 0.02 eV per formula unit
Same arrangement of atoms: KEu3, CaTl3, SrPr3, PmGd3

In2Bi
Space group P6_3/mmc (No. 194), 6 atoms in the conventional cell
Cell: a = 5.476 Å, c = 6.488 Å
In ×2 at 0.0000 0.0000 0.0000; neighbours 2 In at 3.24 Å, 6 Bi at 3.55 Å
In ×2 at 0.6667 0.3333 0.2500; neighbours 5 Bi at 3.16–3.24 Å
Bi ×2 at 0.6667 0.3333 0.7500; neighbours 11 In at 3.16–3.55 Å
Volume 84.3 Å³ per formula unit, formation energy -0.03 eV per formula unit

In2Bi
Space group I4/mmm (No. 139), 6 atoms in the conventional cell
Cell: a = 3.600 Å, c = 12.836 Å
In ×4 at 0.0000 0.0000 0.3299; neighbours 4 In at 3.27 Å, 4 Bi at 3.35 Å
Bi ×2 at 0.5000 0.5000 0.5000; neighbours 8 In at 3.35 Å, 4 Bi at 3.60 Å
Volume 83.2 Å³ per formula unit, formation energy 0.04 eV per formula unit